Relaxed crystal structures (calculated, from a machine-learned potential, ±3 kJ/mol per atom)

Li2AgF5
Space group P2_1/m (No. 11), 16 atoms in the conventional cell
Cell: a = 4.526 Å, b = 8.637 Å, c = 5.190 Å, β = 104.54 °
Li ×4 at 0.5989 0.4217 0.7451
Ag ×2 at 0.0352 0.7500 0.7139
F ×4 at 0.3186 0.9059 0.8721
F ×4 at 0.7449 0.9074 0.5718
F ×2 at 0.8102 0.2500 0.7104
Volume 98.2 Å³ per formula unit, formation energy -1570 kJ/mol

Hg3Al2Cl8
Space group P2_1/c (No. 14), 52 atoms in the conventional cell
Cell: a = 7.050 Å, b = 14.861 Å, c = 14.058 Å, β = 99.38 °
Al ×4 at 0.9035 0.6806 0.4029
Al ×4 at 0.6935 0.3949 0.2260
Hg ×4 at 0.1319 0.5203 0.1944
Hg ×4 at 0.4961 0.7594 0.0333
Hg ×4 at 0.3165 0.6341 0.1064
Cl ×4 at 0.9877 0.4096 0.3016
Cl ×4 at 0.6713 0.4764 0.0998
Cl ×4 at 0.5029 0.0642 0.8198
Cl ×4 at 0.8244 0.6694 0.2512
Cl ×4 at 0.9112 0.8174 0.4513
Cl ×4 at 0.6795 0.6152 0.4706
Cl ×4 at 0.1564 0.6064 0.4540
Cl ×4 at 0.6494 0.2435 0.6924
Volume 363.3 Å³ per formula unit, formation energy -1692 kJ/mol

* * *

Relaxed crystal structures (±0.05 eV per atom)

### CH8BrN5O3
Space group P2_1/c (No. 14), 72 atoms in the conventional cell
Cell: a = 8.024 Å, b = 12.620 Å, c = 7.856 Å, β = 117.66 °
H ×4 at 0.4699 0.6284 0.3918; neighbours 1 N at 1.03 Å
H ×4 at 0.2607 0.6702 0.3753; neighbours 1 N at 1.04 Å
H ×4 at 0.0238 0.2773 0.2417; neighbours 1 O at 0.98 Å
H ×4 at 0.2521 0.4394 0.8275; neighbours 1 N at 1.01 Å
H ×4 at 0.3234 0.5433 0.4215; neighbours 1 N at 1.03 Å
H ×4 at 0.9999 0.1997 0.0796; neighbours 1 O at 0.98 Å
H ×4 at 0.0983 0.5427 0.8031; neighbours 1 N at 1.01 Å
H ×4 at 0.1836 0.6549 0.0648; neighbours 1 N at 1.03 Å
C ×4 at 0.2941 0.5071 0.0772; neighbours 3 N at 1.32–1.37 Å
Br ×4 at 0.1909 0.1110 0.9831
N ×4 at 0.4308 0.4495 0.2127; neighbours 1 C at 1.33 Å, 1 N at 1.35 Å
N ×4 at 0.4999 0.3659 0.1573; neighbours 2 O at 1.23 Å, 1 N at 1.35 Å
N ×4 at 0.2296 0.5877 0.1476; neighbours 1 H at 1.03 Å, 1 C at 1.37 Å, 1 N at 1.41 Å
N ×4 at 0.3305 0.6090 0.3466; neighbours 3 H at 1.03 Å, 1 N at 1.41 Å
N ×4 at 0.2094 0.4965 0.8886; neighbours 2 H at 1.01 Å, 1 C at 1.32 Å
O ×4 at 0.4511 0.3437 0.9874; neighbours 1 N at 1.24 Å
O ×4 at 0.6202 0.3141 0.2907; neighbours 1 N at 1.23 Å
O ×4 at 0.9287 0.2444 0.1242; neighbours 2 H at 0.98 Å
Volume 176.2 Å³ per formula unit, formation energy -5.58 eV per formula unit

### Li2CuBiP2O8
Space group P2_1/m (No. 11), 28 atoms in the conventional cell
Cell: a = 4.769 Å, b = 6.202 Å, c = 11.442 Å, β = 90.17 °
Li ×2 at 0.5000 0.5000 0.5000; neighbours 6 O at 2.06–2.17 Å
Li ×2 at 0.0000 0.5000 0.0000; neighbours 4 O at 2.04–2.18 Å
Cu ×2 at 0.6019 0.7500 0.1729; neighbours 3 O at 1.93–2.35 Å
Bi ×2 at 0.0176 0.2500 0.2922; neighbours 6 O at 2.19–2.65 Å
P ×2 at 0.0913 0.7500 0.4255; neighbours 4 O at 1.50–1.59 Å
P ×2 at 0.5708 0.2500 0.0970; neighbours 4 O at 1.52–1.57 Å
O ×2 at 0.7573 0.2500 0.4501; neighbours 1 P at 1.59 Å, 2 Li at 2.06 Å, 1 Bi at 2.19 Å
O ×2 at 0.7790 0.7500 0.4376; neighbours 1 P at 1.50 Å, 2 Li at 2.17 Å
O ×4 at 0.2149 0.5509 0.3644; neighbours 1 P at 1.54 Å, 1 Li at 2.08 Å, 1 Bi at 2.25 Å
O ×4 at 0.6754 0.0557 0.1733; neighbours 1 P at 1.57 Å, 1 Cu at 1.93 Å, 1 Bi at 2.44 Å
O ×2 at 0.2536 0.2500 0.0832; neighbours 1 P at 1.52 Å, 2 Li at 2.18 Å, 1 Bi at 2.65 Å
O ×2 at 0.2746 0.7500 0.0190; neighbours 1 P at 1.52 Å, 2 Li at 2.04 Å, 1 Cu at 2.35 Å
Volume 169.2 Å³ per formula unit, formation energy -29.69 eV per formula unit